Crystal structures (calculated, ±5 kJ/mol per atom)

CuHg2N2
Space group I4/mmm (No. 139), 10 atoms in the conventional cell
Cell: a = 4.089 Å, c = 9.020 Å
Cu ×2 at 0.5000 0.5000 0.5000; neighbours 4 N at 2.04 Å
Hg ×4 at 0.5000 0.0000 0.7500; neighbours 2 N at 2.26 Å
N ×4 at 0.5000 0.0000 0.5000; neighbours 2 Cu at 2.04 Å, 2 Hg at 2.26 Å
Volume 75.4 Å³ per formula unit, formation energy 647 kJ/mol
Same arrangement of atoms: Ag2CuO2, Na2CuO2

---

CuHgN2O10
Space group P1 (No. 1), 28 atoms in the conventional cell
Cell: a = 5.912 Å, b = 7.735 Å, c = 8.606 Å, α = 93.87 °, β = 91.92 °, γ = 108.41 °
Cu ×1 at 0.9956 0.0385 0.4611; neighbours 5 O at 1.81–2.42 Å
Cu ×1 at 0.4505 0.9928 0.0295; neighbours 5 O at 1.81–2.42 Å
Hg ×1 at 0.4950 0.0353 0.4664; neighbours 4 O at 1.99–2.03 Å
Hg ×1 at 0.9489 0.9895 0.0227; neighbours 4 O at 2.00–2.03 Å
N ×1 at 0.2771 0.5369 0.8633; neighbours 3 O at 1.22–1.24 Å
N ×1 at 0.2488 0.4229 0.3478; neighbours 3 O at 1.21–1.30 Å
N ×1 at 0.7311 0.3964 0.1534; neighbours 3 O at 1.21–1.30 Å
N ×1 at 0.8242 0.6216 0.6501; neighbours 3 O at 1.23 Å
O ×1 at 0.2778 0.6855 0.8223; neighbours 1 N at 1.22 Å
O ×1 at 0.1142 0.2771 0.2846; neighbours 1 N at 1.23 Å, 1 Cu at 2.42 Å
O ×1 at 0.5994 0.2614 0.2113; neighbours 1 N at 1.24 Å, 1 Cu at 2.42 Å
O ×1 at 0.8342 0.7803 0.6866; neighbours 1 N at 1.23 Å
O ×1 at 0.1541 0.3907 0.7923; neighbours 1 N at 1.24 Å
O ×1 at 0.2829 0.5721 0.2996; neighbours 1 N at 1.21 Å
O ×1 at 0.7793 0.5535 0.2070; neighbours 1 N at 1.21 Å
O ×1 at 0.7161 0.4942 0.7262; neighbours 1 N at 1.24 Å
O ×1 at 0.3987 0.5205 0.9783; neighbours 1 N at 1.24 Å
O ×1 at 0.3669 0.4236 0.4785; neighbours 1 N at 1.30 Å
O ×1 at 0.8276 0.3746 0.0233; neighbours 1 N at 1.30 Å
O ×1 at 0.9238 0.5819 0.5348; neighbours 1 N at 1.24 Å
O ×1 at 0.7128 0.0907 0.9159; neighbours 1 Cu at 1.84 Å, 1 Hg at 2.03 Å
O ×1 at 0.7054 0.9050 0.3655; neighbours 1 Cu at 1.83 Å, 1 Hg at 2.02 Å
O ×1 at 0.1772 0.8809 0.1269; neighbours 1 Cu at 1.83 Å, 1 Hg at 2.02 Å
O ×1 at 0.2803 0.1582 0.5733; neighbours 1 Cu at 1.85 Å, 1 Hg at 2.02 Å
O ×1 at 0.8206 0.1564 0.5675; neighbours 1 Cu at 1.81 Å, 1 Hg at 1.99 Å
O ×1 at 0.6382 0.8756 0.1258; neighbours 1 Cu at 1.85 Å, 1 Hg at 2.03 Å
O ×1 at 0.1636 0.8993 0.3676; neighbours 1 Cu at 1.85 Å, 1 Hg at 2.03 Å
O ×1 at 0.2556 0.0847 0.9183; neighbours 1 Cu at 1.81 Å, 1 Hg at 2.00 Å
Volume 186.0 Å³ per formula unit, formation energy 260 kJ/mol

---

Cu3NiHgSe4
Space group P-43m (No. 215), 9 atoms in the conventional cell
Cell: a = 5.724 Å
Cu ×3 at 0.5000 0.0000 0.5000; neighbours 4 Se at 2.43 Å
Ni ×1 at 0.5000 0.5000 0.5000; neighbours 4 Se at 2.33 Å
Hg ×1 at 0.0000 0.0000 0.0000; neighbours 4 Se at 2.63 Å
Se ×4 at 0.7351 0.7351 0.7351; neighbours 1 Ni at 2.33 Å, 3 Cu at 2.43 Å, 1 Hg at 2.63 Å
Volume 187.6 Å³ per formula unit, formation energy -140 kJ/mol
Same arrangement of atoms: CsCu3ZrSe4, Cu3PbInSe4, KCoCu3Se4, SrCu3ScSe4

---

CuHgO2
Space group C2/m (No. 12), 8 atoms in the conventional cell
Cell: a = 6.478 Å, b = 2.954 Å, c = 5.947 Å, β = 111.55 °
Cu ×2 at 0.0000 0.0000 0.0000; neighbours 4 O at 1.95 Å
Hg ×2 at 0.5000 0.0000 0.5000; neighbours 2 O at 2.02 Å
O ×4 at 0.8857 0.5000 0.7743; neighbours 2 Cu at 1.95 Å, 1 Hg at 2.02 Å
Volume 52.9 Å³ per formula unit, formation energy -234 kJ/mol

---

CuHgO3
Space group Pm (No. 6), 5 atoms in the conventional cell
Cell: a = 3.800 Å, b = 3.807 Å, c = 3.805 Å, β = 96.05 °
Cu ×1 at 0.9879 0.0000 0.9915; neighbours 6 O at 1.91–1.96 Å
Hg ×1 at 0.4697 0.5000 0.4992; neighbours 6 O at 2.31–2.63 Å
O ×1 at 0.5046 0.0000 0.0905; neighbours 2 Cu at 1.91–1.96 Å, 2 Hg at 2.47 Å
O ×1 at 0.9584 0.5000 0.9161; neighbours 2 Cu at 1.93 Å, 2 Hg at 2.31–2.63 Å
O ×1 at 0.0793 0.0000 0.5027; neighbours 2 Cu at 1.93 Å, 2 Hg at 2.41 Å
Volume 54.7 Å³ per formula unit, formation energy -26 kJ/mol

---

Sr8Cu9Hg3Pr4O24
Space group C2/m (No. 12), 96 atoms in the conventional cell
Cell: a = 15.448 Å, b = 7.725 Å, c = 12.714 Å, β = 107.69 °
Sr ×8 at 0.1777 0.7556 0.7224; neighbours 8 O at 2.60–2.88 Å
Sr ×8 at 0.4335 0.2557 0.7224; neighbours 8 O at 2.61–2.88 Å
Pr ×4 at 0.2500 0.7500 0.0000; neighbours 8 O at 2.48 Å
Pr ×4 at 0.5000 0.2494 0.0000; neighbours 8 O at 2.48 Å
Cu ×4 at 0.0920 0.5000 0.8678; neighbours 4 O at 1.93 Å
Cu ×4 at 0.0919 0.0000 0.8677; neighbours 4 O at 1.93 Å
Cu ×4 at 0.3421 0.0000 0.8665; neighbours 5 O at 1.93–2.46 Å
Cu ×4 at 0.3412 0.5000 0.8667; neighbours 5 O at 1.93–2.46 Å
Cu ×2 at 0.0000 0.0000 0.5000; neighbours 2 O at 1.83 Å
Hg ×4 at 0.2509 0.5000 0.5000; neighbours 2 O at 1.98 Å
Hg ×2 at 0.0000 0.5000 0.5000; neighbours 2 O at 1.98 Å
O ×4 at 0.2176 0.5000 0.8714; neighbours 2 Cu at 1.93 Å, 2 Pr at 2.48 Å, 2 Sr at 2.68 Å
O ×4 at 0.2178 0.0000 0.8705; neighbours 2 Cu at 1.93 Å, 2 Pr at 2.49 Å, 2 Sr at 2.60 Å
O ×4 at 0.4681 0.0000 0.8711; neighbours 2 Cu at 1.93 Å, 2 Pr at 2.48 Å, 2 Sr at 2.67 Å
O ×4 at 0.4675 0.5000 0.8707; neighbours 2 Cu at 1.93 Å, 2 Pr at 2.49 Å, 2 Sr at 2.61 Å
O ×8 at 0.0927 0.7504 0.8708; neighbours 2 Cu at 1.93 Å, 2 Pr at 2.49 Å, 2 Sr at 2.61 Å
O ×8 at 0.3428 0.2500 0.8710; neighbours 2 Cu at 1.93 Å, 2 Pr at 2.48 Å, 2 Sr at 2.67 Å
O ×4 at 0.0409 0.5000 0.6634; neighbours 1 Hg at 1.98 Å, 4 Sr at 2.82 Å
O ×4 at 0.0376 0.0000 0.6509; neighbours 1 Cu at 1.83 Å, 4 Sr at 2.80 Å
O ×4 at 0.2910 0.0000 0.6632; neighbours 1 Hg at 1.98 Å, 1 Cu at 2.46 Å, 4 Sr at 2.83–2.88 Å
O ×4 at 0.2905 0.5000 0.6632; neighbours 1 Hg at 1.98 Å, 1 Cu at 2.46 Å, 4 Sr at 2.83–2.88 Å
Volume 722.7 Å³ per formula unit, formation energy -9657 kJ/mol

---

CuHgSe2O6
Space group P2_1/c (No. 14), 40 atoms in the conventional cell
Cell: a = 7.545 Å, b = 10.305 Å, c = 7.386 Å, β = 94.93 °
Cu ×4 at 0.6831 0.0820 0.4802; neighbours 5 O at 1.93–2.35 Å
Hg ×4 at 0.7390 0.0559 0.0110; neighbours 6 O at 2.21–2.73 Å
Se ×4 at 0.9508 0.8918 0.6898; neighbours 3 O at 1.69–1.71 Å
Se ×4 at 0.4308 0.2197 0.7543; neighbours 3 O at 1.69–1.71 Å
O ×4 at 0.1314 0.9869 0.6594; neighbours 1 Se at 1.71 Å, 1 Cu at 1.94 Å, 1 Hg at 2.58 Å
O ×4 at 0.9974 0.8577 0.9132; neighbours 1 Se at 1.69 Å, 1 Hg at 2.21 Å
O ×4 at 0.7902 0.0076 0.7084; neighbours 1 Se at 1.71 Å, 1 Cu at 1.96 Å, 1 Hg at 2.35 Å
O ×4 at 0.4591 0.1186 0.5787; neighbours 1 Se at 1.69 Å, 2 Cu at 1.93–2.35 Å
O ×4 at 0.6350 0.2899 0.7841; neighbours 1 Se at 1.70 Å, 1 Cu at 1.97 Å, 1 Hg at 2.73 Å
O ×4 at 0.4508 0.1147 0.9342; neighbours 1 Se at 1.71 Å, 2 Hg at 2.28–2.32 Å
Volume 143.0 Å³ per formula unit, formation energy -822 kJ/mol

---

Cu3Hg2Te6O16
Space group P42_12 (No. 90), 54 atoms in the conventional cell
Cell: a = 8.667 Å, c = 11.186 Å
Cu ×2 at 0.0000 0.5000 0.3234; neighbours 4 O at 1.91 Å
Cu ×2 at 0.5000 0.0000 0.3975; neighbours 4 O at 1.92 Å
Cu ×2 at 0.0000 0.5000 0.0550; neighbours 4 O at 1.92 Å
Hg ×4 at 0.8952 0.1048 0.5000; neighbours 4 O at 2.36–2.62 Å, 1 Hg at 2.57 Å
Te ×8 at 0.7013 0.2830 0.2695; neighbours 3 O at 1.87–1.90 Å
Te ×4 at 0.8255 0.1745 0.0000; neighbours 4 O at 1.88–2.09 Å
O ×8 at 0.9059 0.3002 0.3214; neighbours 1 Te at 1.87 Å, 1 Cu at 1.91 Å, 1 Hg at 2.62 Å
O ×8 at 0.7344 0.1122 0.1661; neighbours 2 Te at 1.90–2.09 Å
O ×8 at 0.6596 0.1542 0.4017; neighbours 1 Te at 1.89 Å, 1 Cu at 1.92 Å, 1 Hg at 2.36 Å
O ×8 at 0.8166 0.3753 0.0633; neighbours 1 Te at 1.88 Å, 1 Cu at 1.92 Å
Volume 420.1 Å³ per formula unit, formation energy -2613 kJ/mol